Crystal structures (calculated, from a machine-learned potential, ±5 kJ/mol per atom)

Mg3Si4
Space group P1 (No. 1), 14 atoms in the conventional cell
Cell: a = 5.924 Å, b = 6.433 Å, c = 7.667 Å, α = 110.72 °, β = 106.77 °, γ = 90.37 °
Mg ×1 at 0.1887 0.0523 0.5088; neighbours 5 Si at 2.69–3.09 Å, 4 Mg at 3.06–3.31 Å
Mg ×1 at 0.5606 0.2072 0.3156; neighbours 6 Si at 2.69–3.14 Å, 4 Mg at 3.01–3.36 Å
Mg ×1 at 0.6680 0.2180 0.9576; neighbours 7 Si at 2.65–2.98 Å, 4 Mg at 2.88–3.51 Å
Mg ×1 at 0.9898 0.7991 0.0650; neighbours 5 Si at 2.72–3.00 Å, 3 Mg at 3.06–3.51 Å
Mg ×1 at 0.9954 0.6388 0.5692; neighbours 7 Si at 2.71–2.92 Å, 2 Mg at 3.12–3.36 Å
Mg ×1 at 0.1400 0.2274 0.9260; neighbours 6 Si at 2.67–3.07 Å, 5 Mg at 2.88–3.48 Å
Si ×1 at 0.2773 0.6200 0.3225; neighbours 3 Si at 2.41–2.49 Å, 5 Mg at 2.77–3.14 Å
Si ×1 at 0.5589 0.6646 0.1491; neighbours 3 Si at 2.49–2.53 Å, 2 Mg at 2.90–3.00 Å
Si ×1 at 0.7562 0.4430 0.7349; neighbours 3 Si at 2.40–2.55 Å, 5 Mg at 2.71–2.97 Å
Si ×1 at 0.3750 0.4563 0.7882; neighbours 3 Si at 2.40–2.50 Å, 4 Mg at 2.67–2.92 Å
Si ×1 at 0.0490 0.2725 0.2623; neighbours 1 Si at 2.43 Å, 7 Mg at 2.65–3.08 Å
Si ×1 at 0.5566 0.7597 0.6484; neighbours 4 Si at 2.38–2.55 Å, 3 Mg at 2.89–3.09 Å
Si ×1 at 0.7605 0.0310 0.5855; neighbours 2 Si at 2.38–2.49 Å, 5 Mg at 2.69–2.89 Å
Si ×1 at 0.3773 0.8636 0.9204; neighbours 3 Si at 2.45–2.53 Å, 5 Mg at 2.73–2.93 Å
Volume 129.9 Å³ per formula unit, formation energy 91 kJ/mol

Mg6LaHfO8
Space group P4mm (No. 99), 16 atoms in the conventional cell
Cell: a = 4.144 Å, c = 10.995 Å
La ×1 at 0.5000 0.5000 0.0559; neighbours 5 O at 2.62–2.66 Å
Hf ×1 at 0.0000 0.0000 0.9240; neighbours 5 O at 2.08–2.24 Å
Mg ×1 at 0.5000 0.5000 0.5219; neighbours 6 O at 1.98–2.47 Å
Mg ×1 at 0.0000 0.0000 0.5164; neighbours 6 O at 2.01–2.24 Å
Mg ×2 at 0.0000 0.5000 0.7136; neighbours 6 O at 2.07–2.17 Å
Mg ×2 at 0.0000 0.5000 0.3239; neighbours 5 O at 2.07–2.12 Å
O ×1 at 0.5000 0.5000 0.7024; neighbours 5 Mg at 1.98–2.08 Å
O ×1 at 0.5000 0.5000 0.2975; neighbours 5 Mg at 2.09–2.47 Å, 1 La at 2.66 Å
O ×1 at 0.0000 0.0000 0.7199; neighbours 5 Mg at 2.07–2.24 Å, 1 Hf at 2.24 Å
O ×1 at 0.0000 0.0000 0.3337; neighbours 5 Mg at 2.01–2.07 Å
O ×2 at 0.0000 0.5000 0.9103; neighbours 2 Hf at 2.08 Å, 1 Mg at 2.16 Å, 2 La at 2.62 Å
O ×2 at 0.0000 0.5000 0.5163; neighbours 6 Mg at 2.07–2.17 Å
Volume 188.8 Å³ per formula unit, formation energy -4500 kJ/mol

LiMnSe2
Space group P3m1 (No. 156), 4 atoms in the conventional cell
Cell: a = 3.795 Å, c = 6.915 Å
Li ×1 at 0.6667 0.3333 0.7823; neighbours 6 Se at 2.65–2.83 Å
Mn ×1 at 0.0000 0.0000 0.3439; neighbours 4 Se at 2.39–2.52 Å
Se ×1 at 0.0000 0.0000 0.9987; neighbours 1 Mn at 2.39 Å, 3 Li at 2.65 Å
Se ×1 at 0.3333 0.6667 0.5232; neighbours 3 Mn at 2.52 Å, 3 Li at 2.83 Å
Volume 86.3 Å³ per formula unit, formation energy -306 kJ/mol


Crystal structures (±0.05 eV/atom)

### Na6La4Sn4Si5S7O48
Space group P1 (No. 1), 222 atoms in the conventional cell
Cell: a = 8.876 Å, b = 15.125 Å, c = 22.923 Å, α = 90.11 °, β = 90.37 °, γ = 90.49 °
Na: neighbours 4 to 8 O at 2.18–3.05 Å
La: neighbours 7 to 9 O at 2.19–3.30 Å
Si: neighbours 4 O at 1.58–1.68 Å
Sn: neighbours 5 to 6 O at 1.90–2.70 Å
S: neighbours 4 O at 1.44–1.53 Å
O: neighbours 0 to 1 S at 1.44–1.53 Å, 0 to 2 La at 2.19–3.30 Å, 0 to 1 Sn at 1.90–2.70 Å, 0 to 1 Si at 1.58–1.68 Å, 0 to 2 Na at 2.18–3.05 Å
Volume 1025.7 Å³ per formula unit, formation energy -2.358 eV/atom

---

### Li3Fe4TiO8
Space group P-1 (No. 2), 16 atoms in the conventional cell
Cell: a = 5.887 Å, b = 5.910 Å, c = 5.922 Å, α = 119.24 °, β = 119.07 °, γ = 91.22 °
Li ×1 at 0.0000 0.0000 0.5000; neighbours 6 O at 2.07–2.20 Å
Li ×1 at 0.5000 0.0000 0.5000; neighbours 6 O at 2.16–2.27 Å
Li ×1 at 0.0000 0.5000 0.0000; neighbours 6 O at 2.03–2.15 Å
Ti ×1 at 0.0000 0.5000 0.5000; neighbours 6 O at 1.97–2.00 Å
Fe ×1 at 0.5000 0.5000 0.0000; neighbours 6 O at 2.06–2.13 Å
Fe ×1 at 0.0000 0.0000 0.0000; neighbours 6 O at 2.07–2.12 Å
Fe ×1 at 0.5000 0.0000 0.0000; neighbours 6 O at 2.07–2.12 Å
Fe ×1 at 0.5000 0.5000 0.5000; neighbours 6 O at 2.04 Å
O ×2 at 0.7522 0.2679 0.4973; neighbours 1 Ti at 1.97 Å, 2 Fe at 2.04–2.12 Å, 3 Li at 2.14–2.18 Å
O ×2 at 0.2383 0.2632 0.4994; neighbours 1 Ti at 2.00 Å, 3 Fe at 2.06–2.13 Å, 2 Li at 2.07–2.21 Å
O ×2 at 0.2289 0.7297 0.9670; neighbours 1 Ti at 1.98 Å, 2 Li at 2.03–2.27 Å, 3 Fe at 2.10 Å
O ×2 at 0.7356 0.7458 0.9829; neighbours 4 Fe at 2.05–2.07 Å, 2 Li at 2.15–2.20 Å
Volume 147.8 Å³ per formula unit, formation energy -2.080 eV/atom

---

### PdAu2Cd
Space group I-4m2 (No. 119), 8 atoms in the conventional cell
Cell: a = 4.078 Å, c = 7.948 Å
Cd ×2 at 0.5000 0.0000 0.7500; neighbours 8 Au at 2.85–2.88 Å, 4 Pd at 2.85 Å
Pd ×2 at 0.5000 0.5000 0.5000; neighbours 8 Au at 2.85–2.88 Å, 4 Cd at 2.85 Å
Au ×2 at 0.0000 0.0000 0.5000; neighbours 4 Au at 2.85 Å, 4 Cd at 2.85 Å, 4 Pd at 2.88 Å
Au ×2 at 0.0000 0.5000 0.7500; neighbours 4 Pd at 2.85 Å, 4 Au at 2.85 Å, 4 Cd at 2.88 Å
Volume 66.1 Å³ per formula unit, formation energy -0.289 eV/atom

---

### Rb3Mo15Se17
Space group P6_3/m (No. 176), 70 atoms in the conventional cell
Cell: a = 9.458 Å, c = 20.947 Å
Rb ×4 at 0.0000 0.0000 0.8622; neighbours 9 Se at 3.49–3.78 Å
Rb ×2 at 0.6667 0.3333 0.2500; neighbours 11 Se at 3.51–3.96 Å
Mo ×6 at 0.8383 0.3523 0.7500; neighbours 4 Se at 2.61–2.69 Å, 6 Mo at 2.67–2.71 Å
Mo ×12 at 0.1803 0.4964 0.3559; neighbours 4 Se at 2.56–2.67 Å, 6 Mo at 2.66–2.77 Å
Mo ×12 at 0.1633 0.6453 0.4651; neighbours 5 Se at 2.52–2.68 Å, 4 Mo at 2.63–2.77 Å
Se ×12 at 0.6305 0.9993 0.3582; neighbours 4 Mo at 2.58–2.69 Å, 2 Rb at 3.49–3.76 Å
Se ×12 at 0.0406 0.3309 0.0438; neighbours 4 Mo at 2.56–2.63 Å, 1 Rb at 3.55 Å
Se ×4 at 0.6667 0.3333 0.4390; neighbours 3 Mo at 2.52 Å, 1 Rb at 3.96 Å
Se ×6 at 0.9649 0.6716 0.7500; neighbours 4 Mo at 2.61–2.67 Å, 3 Rb at 3.51–3.78 Å
Volume 811.3 Å³ per formula unit, formation energy -0.711 eV/atom

---

### Mn3H2Se3O10
Space group P-1 (No. 2), 36 atoms in the conventional cell
Cell: a = 8.246 Å, b = 8.283 Å, c = 8.939 Å, α = 65.46 °, β = 68.75 °, γ = 67.79 °
Mn ×2 at 0.8299 0.6960 0.4209; neighbours 6 O at 2.06–2.40 Å
Mn ×1 at 0.0000 0.0000 0.0000; neighbours 6 O at 2.12–2.24 Å
Mn ×1 at 0.5000 0.5000 0.5000; neighbours 6 O at 2.12–2.20 Å
Mn ×2 at 0.9632 0.3420 0.2026; neighbours 6 O at 2.16–2.23 Å
H ×2 at 0.1977 0.0433 0.3951; neighbours 1 O at 0.98 Å
H ×2 at 0.1403 0.9661 0.2933; neighbours 1 O at 0.97 Å
Se ×2 at 0.3377 0.2175 0.8996; neighbours 3 O at 1.66–1.71 Å
Se ×2 at 0.6668 0.1648 0.3100; neighbours 3 O at 1.68–1.71 Å
Se ×2 at 0.7880 0.4268 0.7828; neighbours 3 O at 1.68–1.73 Å
O ×2 at 0.1550 0.0759 0.2945; neighbours 2 H at 0.97 Å, 1 Mn at 2.20 Å
O ×2 at 0.2546 0.0440 0.9463; neighbours 1 Se at 1.66 Å, 1 Mn at 2.12 Å
O ×2 at 0.3591 0.3051 0.6856; neighbours 1 Se at 1.71 Å, 2 Mn at 2.10–2.12 Å
O ×2 at 0.1555 0.3848 0.9594; neighbours 1 Se at 1.71 Å, 2 Mn at 2.16–2.19 Å
O ×2 at 0.3210 0.4959 0.3704; neighbours 1 Se at 1.68 Å, 2 Mn at 2.20–2.21 Å
O ×2 at 0.0570 0.4453 0.3352; neighbours 1 Se at 1.73 Å, 3 Mn at 2.18–2.40 Å
O ×2 at 0.0676 0.7767 0.2366; neighbours 1 Se at 1.69 Å, 2 Mn at 2.18–2.24 Å
O ×2 at 0.2940 0.7037 0.6090; neighbours 1 Se at 1.70 Å, 2 Mn at 2.16–2.23 Å
O ×2 at 0.1482 0.8167 0.8570; neighbours 1 Se at 1.71 Å, 2 Mn at 2.12–2.17 Å
O ×2 at 0.2704 0.0466 0.5521; neighbours 1 Se at 1.68 Å, 1 Mn at 2.06 Å
Volume 249.3 Å³ per formula unit, formation energy -1.438 eV/atom

---

### Fe2H4NF6
Space group Pnma (No. 62), 52 atoms in the conventional cell
Cell: a = 7.028 Å, b = 7.462 Å, c = 9.892 Å
Fe ×4 at 0.5000 0.0000 0.0000; neighbours 6 F at 1.91–1.95 Å
Fe ×4 at 0.6968 0.2500 0.2732; neighbours 6 F at 1.98–2.09 Å
H ×4 at 0.6364 0.2500 0.6139; neighbours 1 N at 1.02 Å
H ×8 at 0.5519 0.6380 0.3271; neighbours 1 N at 1.02 Å
H ×4 at 0.9377 0.2500 0.9749; neighbours 1 N at 1.03 Å
N ×4 at 0.4921 0.2500 0.6217; neighbours 4 H at 1.02 Å
F ×4 at 0.9252 0.2500 0.1568; neighbours 2 Fe at 1.98–2.03 Å
F ×8 at 0.7603 0.0677 0.4238; neighbours 2 Fe at 1.91–2.07 Å
F ×4 at 0.0658 0.2500 0.5339; neighbours 2 Fe at 1.95 Å
F ×8 at 0.6164 0.4868 0.1755; neighbours 2 Fe at 1.92–2.09 Å
Volume 129.7 Å³ per formula unit, formation energy -1.819 eV/atom